## Crystal structures (calculated, machine-learned potential, ±1.2 kcal/mol per atom)

### Cs2Na2SnGeF12
Space group Pmc2_1 (No. 26), 36 atoms in the conventional cell
Cell: a = 8.304 Å, b = 6.543 Å, c = 10.940 Å
Cs ×4 at 0.2433 0.3292 0.2490; neighbours 13 F at 3.00–3.83 Å
Na ×2 at 0.0000 0.7950 0.0690; neighbours 6 F at 2.22–2.37 Å
Na ×2 at 0.5000 0.1988 0.9302; neighbours 6 F at 2.15–2.38 Å
Sn ×2 at 0.5000 0.7665 0.0798; neighbours 6 F at 1.94–1.97 Å
Ge ×2 at 0.0000 0.2277 0.9209; neighbours 6 F at 1.78–1.80 Å
F ×2 at 0.0000 0.4908 0.9679; neighbours 1 Ge at 1.80 Å, 1 Na at 2.28 Å, 4 Cs at 3.35–3.83 Å
F ×2 at 0.5000 0.4802 0.0316; neighbours 1 Sn at 1.95 Å, 1 Na at 2.15 Å, 2 Cs at 3.34 Å
F ×2 at 0.0000 0.6895 0.2647; neighbours 1 Ge at 1.79 Å, 1 Na at 2.25 Å, 2 Cs at 3.11 Å
F ×2 at 0.5000 0.3309 0.7488; neighbours 1 Sn at 1.96 Å, 1 Na at 2.16 Å, 2 Cs at 3.08 Å
F ×2 at 0.0000 0.1464 0.0785; neighbours 1 Ge at 1.80 Å, 1 Na at 2.30 Å, 2 Cs at 3.00 Å
F ×2 at 0.5000 0.8554 0.9080; neighbours 1 Sn at 1.97 Å, 1 Na at 2.26 Å, 2 Cs at 3.00 Å
F ×2 at 0.0000 0.9629 0.8766; neighbours 1 Ge at 1.80 Å, 1 Na at 2.37 Å, 2 Cs at 3.11 Å
F ×2 at 0.5000 0.0553 0.1261; neighbours 1 Sn at 1.96 Å, 1 Na at 2.34 Å, 2 Cs at 3.09 Å
F ×4 at 0.2149 0.2287 0.9219; neighbours 1 Ge at 1.78 Å, 1 Na at 2.38 Å, 2 Cs at 3.46–3.65 Å
F ×4 at 0.7341 0.7623 0.0780; neighbours 1 Sn at 1.94 Å, 1 Na at 2.22 Å, 2 Cs at 3.40–3.65 Å
Volume 297.2 Å³ per formula unit, formation energy -1238 kcal/mol

---

### CsH2F3
Space group P2_12_12_1 (No. 19), 48 atoms in the conventional cell
Cell: a = 7.298 Å, b = 9.040 Å, c = 11.375 Å
Cs ×4 at 0.5138 0.3571 0.6060; neighbours 11 F at 2.98–3.81 Å
Cs ×4 at 0.0191 0.2085 0.8401; neighbours 10 F at 2.95–3.67 Å
H ×4 at 0.0318 0.4051 0.5598; neighbours 1 F at 1.00 Å
H ×4 at 0.7114 0.4940 0.8674; neighbours 1 F at 0.99 Å
H ×4 at 0.7061 0.0162 0.6219; neighbours 1 F at 0.99 Å
H ×4 at 0.5218 0.2606 0.8836; neighbours 1 F at 1.00 Å
F ×4 at 0.6565 0.3520 0.8534; neighbours 3 Cs at 2.95–3.67 Å
F ×4 at 0.6658 0.0431 0.5060; neighbours 3 Cs at 2.98–3.25 Å
F ×4 at 0.7614 0.5956 0.8733; neighbours 1 H at 0.99 Å, 3 Cs at 3.08–3.14 Å
F ×4 at 0.7449 0.9999 0.7039; neighbours 1 H at 0.99 Å, 4 Cs at 3.15–3.81 Å
F ×4 at 0.9325 0.3674 0.6128; neighbours 1 H at 1.00 Å, 4 Cs at 3.02–3.27 Å
F ×4 at 0.5756 0.6885 0.5939; neighbours 1 H at 1.00 Å, 4 Cs at 3.03–3.79 Å
Volume 93.8 Å³ per formula unit, formation energy -307 kcal/mol

---

### CsHF2
Space group P4/mmm (No. 123), 4 atoms in the conventional cell
Cell: a = 3.828 Å, c = 5.165 Å
Cs ×1 at 0.0000 0.0000 0.5000; neighbours 8 F at 3.07 Å
H ×1 at 0.5000 0.5000 0.0000
F ×2 at 0.5000 0.5000 0.2190; neighbours 4 Cs at 3.07 Å
Volume 75.7 Å³ per formula unit, formation energy -222 kcal/mol

---

### Cs4NaHf3H2F19
Space group P2_1/m (No. 11), 58 atoms in the conventional cell
Cell: a = 11.471 Å, b = 6.817 Å, c = 13.092 Å, β = 110.13 °
Cs ×2 at 0.3541 0.2500 0.5761; neighbours 13 F at 2.89–3.89 Å
Cs ×2 at 0.4774 0.7500 0.0725; neighbours 10 F at 2.97–3.56 Å
Cs ×2 at 0.0298 0.7500 0.4151; neighbours 12 F at 3.03–3.49 Å
Cs ×2 at 0.1380 0.2500 0.9228; neighbours 13 F at 2.87–3.83 Å
Na ×2 at 0.7356 0.2500 0.7489; neighbours 6 F at 2.16–2.33 Å
Hf ×2 at 0.9175 0.7500 0.7559; neighbours 8 F at 1.99–2.22 Å
Hf ×2 at 0.5949 0.7500 0.7456; neighbours 7 F at 1.99–2.13 Å
Hf ×2 at 0.2300 0.7500 0.7480; neighbours 7 F at 2.01–2.12 Å
H ×2 at 0.3776 0.7500 0.4977; neighbours 1 F at 0.97 Å
H ×2 at 0.8647 0.2500 0.9959; neighbours 1 F at 0.97 Å
F ×4 at 0.1960 0.9477 0.6270; neighbours 1 Hf at 2.01 Å, 3 Cs at 2.97–3.21 Å
F ×2 at 0.2789 0.2500 0.3417; neighbours 2 Hf at 2.13–2.17 Å, 1 Cs at 2.89 Å
F ×2 at 0.5058 0.2500 0.4197; neighbours 1 Hf at 2.07 Å, 3 Cs at 3.11–3.76 Å
F ×2 at 0.9813 0.2500 0.0798; neighbours 1 Hf at 2.06 Å, 3 Cs at 3.16–3.67 Å
F ×4 at 0.5843 0.0410 0.7401; neighbours 1 Hf at 1.99 Å, 1 Na at 2.22 Å, 2 Cs at 3.12 Å
F ×2 at 0.6990 0.2500 0.5644; neighbours 1 H at 0.97 Å, 1 Na at 2.31 Å, 3 Cs at 3.03–3.82 Å
F ×2 at 0.2167 0.2500 0.1557; neighbours 2 Hf at 2.10–2.22 Å, 1 Cs at 2.87 Å
F ×2 at 0.2147 0.7500 0.0627; neighbours 1 H at 0.97 Å, 1 Na at 2.33 Å, 3 Cs at 2.97–3.83 Å
F ×4 at 0.1229 0.9662 0.2400; neighbours 1 Hf at 1.99 Å, 1 Na at 2.16 Å, 2 Cs at 3.20–3.36 Å
F ×4 at 0.6816 0.4493 0.1379; neighbours 1 Hf at 2.02 Å, 3 Cs at 3.01–3.20 Å
F ×4 at 0.0837 0.5799 0.7653; neighbours 2 Hf at 2.12–2.20 Å, 2 Cs at 2.97–3.20 Å
F ×2 at 0.5947 0.2500 0.2716; neighbours 2 Hf at 2.11 Å, 2 Cs at 3.89 Å
F ×2 at 0.9132 0.7500 0.6020; neighbours 1 Hf at 2.00 Å, 4 Cs at 3.15–3.49 Å
F ×2 at 0.4040 0.2500 0.1014; neighbours 1 Hf at 2.00 Å, 4 Cs at 3.03–3.56 Å
Volume 480.6 Å³ per formula unit, formation energy -2313 kcal/mol

---

### CsHIF7
Space group P-1 (No. 2), 20 atoms in the conventional cell
Cell: a = 5.279 Å, b = 8.090 Å, c = 8.365 Å, α = 108.66 °, β = 106.37 °, γ = 92.35 °
Cs ×2 at 0.8485 0.1701 0.7735; neighbours 13 F at 2.92–3.64 Å
H ×2 at 0.8104 0.7896 0.4432; neighbours 1 F at 0.99 Å
I ×2 at 0.6930 0.3515 0.2648; neighbours 5 F at 1.85–1.92 Å
F ×2 at 0.7229 0.8872 0.4137; neighbours 1 H at 0.99 Å, 3 Cs at 2.92–3.07 Å
F ×2 at 0.9447 0.6584 0.4679; neighbours 1 Cs at 3.18 Å
F ×2 at 0.5197 0.1912 0.3369; neighbours 1 I at 1.90 Å, 2 Cs at 3.16–3.64 Å
F ×2 at 0.8779 0.1670 0.1634; neighbours 1 I at 1.92 Å, 2 Cs at 3.23–3.26 Å
F ×2 at 0.7714 0.4617 0.1083; neighbours 1 I at 1.92 Å, 2 Cs at 3.17–3.22 Å
F ×2 at 0.4079 0.4876 0.2853; neighbours 1 I at 1.91 Å, 1 Cs at 3.25 Å
F ×2 at 0.4333 0.2260 0.0529; neighbours 1 I at 1.85 Å, 2 Cs at 3.22–3.57 Å
Volume 160.7 Å³ per formula unit, formation energy -447 kcal/mol

---

### Cs3H12N4F3
Space group I-43d (No. 220), 88 atoms in the conventional cell
Cell: a = 10.190 Å
Cs ×12 at 0.2500 0.3750 0.0000; neighbours 4 F at 3.12 Å, 8 N at 3.37–3.70 Å
H ×48 at 0.6900 0.7705 0.1013; neighbours 1 N at 1.02 Å
N ×16 at 0.6517 0.8483 0.1517; neighbours 3 H at 1.02 Å, 6 Cs at 3.37–3.70 Å
F ×12 at 0.7500 0.6250 0.0000; neighbours 4 Cs at 3.12 Å
Volume 264.5 Å³ per formula unit, formation energy -518 kcal/mol

---

### CsH4NF2
Space group Pnma (No. 62), 32 atoms in the conventional cell
Cell: a = 7.135 Å, b = 4.105 Å, c = 13.587 Å
Cs ×4 at 0.1038 0.7500 0.3553; neighbours 7 F at 3.01–3.15 Å, 5 N at 3.87–3.97 Å
H ×4 at 0.7302 0.2500 0.3338; neighbours 1 N at 1.05 Å
H ×8 at 0.6663 0.0448 0.4369; neighbours 1 N at 1.04 Å
H ×4 at 0.5057 0.2500 0.3651; neighbours 1 N at 1.03 Å
N ×4 at 0.6388 0.2500 0.3942; neighbours 4 H at 1.03–1.05 Å, 5 Cs at 3.87–3.97 Å
F ×4 at 0.3601 0.2500 0.2602; neighbours 4 Cs at 3.04–3.11 Å
F ×4 at 0.7589 0.7500 0.4999; neighbours 3 Cs at 3.01–3.15 Å
Volume 99.5 Å³ per formula unit, formation energy -259 kcal/mol

---

### CsH3PO4F
Space group Pbca (No. 61), 80 atoms in the conventional cell
Cell: a = 7.869 Å, b = 9.552 Å, c = 14.360 Å
Cs ×8 at 0.2079 0.0762 0.3349; neighbours 3 F at 3.02–3.32 Å, 8 O at 3.03–3.87 Å
P ×8 at 0.3056 0.6991 0.0606; neighbours 4 O at 1.51–1.58 Å
H ×8 at 0.2114 0.0132 0.5732; neighbours 1 O at 1.00 Å
H ×8 at 0.0503 0.3031 0.2026; neighbours 1 F at 1.00 Å
H ×8 at 0.5107 0.8421 0.4602; neighbours 1 O at 1.00 Å
O ×8 at 0.8331 0.4158 0.9189; neighbours 1 H at 1.00 Å, 1 P at 1.58 Å, 3 Cs at 3.19–3.87 Å
O ×8 at 0.3839 0.8482 0.4648; neighbours 1 H at 1.00 Å, 1 P at 1.57 Å, 2 Cs at 3.18–3.28 Å
O ×8 at 0.5580 0.3003 0.8659; neighbours 1 P at 1.51 Å, 2 Cs at 3.03–3.33 Å
O ×8 at 0.7118 0.6646 0.9506; neighbours 1 P at 1.51 Å, 1 Cs at 3.26 Å
F ×8 at 0.5387 0.1291 0.7450; neighbours 1 H at 1.00 Å, 3 Cs at 3.02–3.32 Å
Volume 134.9 Å³ per formula unit, formation energy -464 kcal/mol